Polymorphs of Na9MgTa5Si9O36 (computed, ±9 kcal/mol)

A) P1, 757.6 Å³ per formula unit, energy above the lowest 0.0 kcal/mol; a = 8.916 Å, b = 12.717 Å, c = 15.430 Å, α = 114.3 °, β = 106.3 °, γ = 90.4 °
   Na: 6 to 9 O at 2.23–3.03 Å
   Mg: 6 O at 1.99–2.18 Å
   Ta: 6 O at 1.88–2.08 Å
   Si: 4 O at 1.56–1.67 Å
   O: 1 Si at 1.56–1.67 Å, 0 to 1 Ta at 1.88–2.08 Å, 0 to 3 Na at 2.23–3.03 Å, 0 to 1 Mg at 1.99–2.18 Å
B) P1, 758.5 Å³ per formula unit, energy above the lowest 2.7 kcal/mol; a = 8.931 Å, b = 22.001 Å, c = 23.589 Å, α = 90.1 °, β = 100.9 °, γ = 90.0 °
   Na: 6 to 9 O at 2.27–3.02 Å
   Mg: 6 O at 1.99–2.20 Å
   Ta: 6 O at 1.87–2.09 Å
   Si: 4 O at 1.57–1.69 Å
   O: 1 Si at 1.57–1.69 Å, 0 to 1 Ta at 1.87–2.09 Å, 0 to 3 Na at 2.27–3.02 Å, 0 to 1 Mg at 1.99–2.20 Å